Th2JSi3, J = Fe, Ru and Os, space group Imm2 (No. 44) (calculated, machine-learned potential, ±0.07 eV per atom)

compound: Th2FeSi3, Th2RuSi3, Th2OsSi3
a (Å): 3.996, 4.035, 4.059
b (Å): 4.198, 4.207, 4.212
c (Å): 14.099, 14.267, 14.266
J–Si distance (Å): 2.29, 2.35, 2.36
energy of formation (eV per formula unit): -4.13, -4.74, -4.28

Th7Z3, Z = Fe, Ru and Os, space group P6_3mc (No. 186) (±0.07 eV/atom)

compound  a (Å)  c (Å)  formation energy from the elements (eV/atom)
Th7Fe3    9.721  6.225  -0.025
Th7Ru3    9.906  6.277  -0.339
Th7Os3    9.988  6.273  -0.235

Th7Z3, Z = Co, Rh and Ir, space group P6_3mc (No. 186)

Th7Co3: a 9.773 Å; c 6.181 Å; Z–Th distance 2.79 Å; formation energy -0.198 eV/atom. Th7Rh3: a 9.965 Å; c 6.262 Å; Z–Th distance 2.87 Å; formation energy -0.551 eV/atom. Th7Ir3: a 10.026 Å; c 6.266 Å; Z–Th distance 2.88 Å; formation energy -0.600 eV/atom.